## Reactions of solids, 0 K (calculated, machine-learned potential)

2 Sc2Te3 + 3 HfSe2 → 2 Sc2Se3 + 3 HfTe2   −11 ± 13 kcal/mol
K2Se + Rb2S → K2S + Rb2Se   −1 ± 4 kcal/mol
Na2Te + Rb2Se → Na2Se + Rb2Te   −6 ± 4 kcal/mol
3 AgBr + YI3 → 3 AgI + YBr3   −26 ± 1.7 kcal/mol
BeBr2 + MgI2 → BeI2 + MgBr2   0 ± 1 kcal/mol
Nd2O3 + 2 LuF3 → 2 NdF3 + Lu2O3   −34 ± 5 kcal/mol
3 CdF2 + 2 NdI3 → 3 CdI2 + 2 NdF3   −170 ± 3 kcal/mol
3 BeSe + 2 LuF3 → 3 BeF2 + Lu2Se3   −36 ± 10 kcal/mol
6 CsI + Nd2Se3 → 3 Cs2Se + 2 NdI3   202 ± 12 kcal/mol
2 KCl + ZnS → K2S + ZnCl2   70 ± 3 kcal/mol

Sc2Te3 + 2 LaF3 = 2 ScF3 + La2Te3   -0.50 ± 0.4 eV
3 MgBr2 + 2 AlF3 = 3 MgF2 + 2 AlBr3   1.96 ± 0.12 eV
3 Rb2Te + Al2Se3 = 3 Rb2Se + Al2Te3   1.76 ± 0.4 eV
2 AgI + ZnO = Ag2O + ZnI2   2.33 ± 0.1 eV

2 Sc2Te3 + 3 HfF4 → 4 ScF3 + 3 HfTe2
Formation energies (kcal/mol): Sc2Te3 -165.0; HfF4 -463.9; ScF3 -395.0; HfTe2 -68.5.
ΔE = 4×(-395.0) + 3×(-68.5) − 2×(-165.0) − 3×(-463.9) ≈ -64 ± 17 kcal/mol

3 SrSe + Lu2S3 → 3 SrS + Lu2Se3
Formation energies (kcal/mol): SrSe -110; Lu2S3 -270; SrS -115; Lu2Se3 -244.
ΔE = 3×(-115) + 1×(-244) − 3×(-110) − 1×(-270) = 11 ± 8 kcal/mol

2 GaBr3 + Nd2S3 → Ga2S3 + 2 NdBr3
Formation energies (kcal/mol): GaBr3 -89; Nd2S3 -279; Ga2S3 -100; NdBr3 -201.
ΔE = 1×(-100) + 2×(-201) − 2×(-89) − 1×(-279) = -45 ± 7 kcal/mol

3 CaS + 2 NdI3 → 3 CaI2 + Nd2S3
Formation energies (kcal/mol): CaS -113.6; NdI3 -141.9; CaI2 -128.4; Nd2S3 -279.2.
ΔE = 3×(-128.4) + 1×(-279.2) − 3×(-113.6) − 2×(-141.9) ≈ -40 ± 7 kcal/mol

## Crystal structures of Sc2Te3 (±7 meV/atom)

A) Fddd, 145.1 Å³ per formula unit, energy above the lowest 2 meV/atom; a = 8.189 Å, b = 11.578 Å, c = 24.493 Å
   Sc: 6 Te at 2.89–2.92 Å, 7 to 8 Sc at 4.02–4.12 Å
   Te: 4 Sc at 2.89–2.92 Å
B) Immm, 146.6 Å³ per formula unit, energy above the lowest 43 meV/atom; a = 4.055 Å, b = 5.801 Å, c = 12.467 Å
   Sc: 6 Te at 2.88–2.90 Å, 7 Sc at 4.05–4.13 Å
   Te: 4 Sc at 2.88–2.90 Å
C) P-1, 145.6 Å³ per formula unit, energy above the lowest 0 meV/atom; a = 7.077 Å, b = 7.078 Å, c = 13.624 Å, α = 80.1 °, β = 85.0 °, γ = 60.0 °
   Sc: 6 Te at 2.86–2.95 Å, 4 to 8 Sc at 3.52–4.13 Å
   Te: 4 Sc at 2.86–2.95 Å